Solid-state reactions, energies at 0 K (computed)

3 SnO2 + 2 In2O3 = In4Sn3O12   74 ± 30 kJ/mol
CaSe + Ho2Se3 = CaHo2Se4   7 ± 20 kJ/mol
3 MoO3 + Pr2O3 = Pr2Mo3O12   -252 ± 30 kJ/mol
5 P2O5 + Nd2O3 = 2 NdP5O14   -852 ± 60 kJ/mol
3 P2O5 + Fe2O3 = 2 FeP3O9   -442 ± 40 kJ/mol
GeSe2 + K2Se = K2GeSe3   -122 ± 17 kJ/mol


B2O3 + 3 CoO = Co3B2O6   -18 ± 4 kcal/mol
3 K2Se + MnSe = K6MnSe4   -21 ± 8 kcal/mol
Re2O7 + 9 Bi2O3 = 2 Bi9ReO17   -52 ± 15 kcal/mol
Ta2O5 + 4 CoO = Co4Ta2O9   -18 ± 6 kcal/mol


3 Na2O + MnO -> Na6MnO4   -21 ± 18 kJ/mol
3 SnO2 + K2O -> K2Sn3O7   -226 ± 19 kJ/mol
2 BaS + CoS -> Ba2CoS3   -12 ± 13 kJ/mol
SrSe + EuSe -> SrEuSe2   1 ± 12 kJ/mol
TlF3 + InF3 -> TlInF6   17 ± 6 kJ/mol
3 ZrF4 + BiF3 -> BiZr3F15   32 ± 13 kJ/mol
4 Ag2Se + SnSe2 -> Ag8SnSe6   -23 ± 40 kJ/mol
Al2O3 + 2 Eu2O3 -> Eu4Al2O9   -29 ± 20 kJ/mol
5 AuF3 + 2 SmF3 -> Sm2Au5F21   -105 ± 20 kJ/mol
Cr2O3 + 6 SeO2 -> Cr2Se6O15   -125 ± 70 kJ/mol


CsI + 2 LiI = CsLi2I3   3 ± 4 kJ/mol
GeO2 + Er2O3 = Er2GeO5   -60 ± 13 kJ/mol
3 B2O3 + Ag2O = 2 AgB3O5   -88 ± 30 kJ/mol
2 WO2 + Rb2O = Rb2W2O5   -17 ± 14 kJ/mol
XeF6 + 2 SbF5 = XeSb2F16   -107 ± 13 kJ/mol
KF + 3 IF5 = KI3F16   -44 ± 14 kJ/mol
2 Mn3N2 + Mg3N2 = 3 MgMn2N2   62 ± 50 kJ/mol
SrO + Ho2O3 = SrHo2O4   -15 ± 11 kJ/mol
2 Na2O + 3 SnO2 = Na4Sn3O8   -312 ± 20 kJ/mol
BaO + ZnO = BaZnO2   -17 ± 6 kJ/mol